# Polymorphs of CoCrO4 (calculated, machine-learned potential, ±7 meV/atom)

A) Pnma, 72.1 Å³ per formula unit, energy above the lowest 71 meV/atom; a = 10.165 Å, b = 5.865 Å, c = 4.840 Å
   Cr (0.586, 0.750, 0.864): 4 O at 1.62–1.69 Å
   Co (0.770, 0.750, 0.438): 6 O at 2.02–2.21 Å
   O (0.662, 0.523, 0.723): 1 Cr at 1.69 Å, 2 Co at 2.03–2.21 Å
   O (0.927, 0.750, 0.694): 1 Cr at 1.63 Å, 1 Co at 2.02 Å
   O (0.608, 0.750, 0.195): 1 Cr at 1.62 Å, 1 Co at 2.02 Å
B) Cmcm, 70.7 Å³ per formula unit, energy above the lowest 0 meV/atom; a = 5.492 Å, b = 8.280 Å, c = 6.216 Å
   Cr (0.000, 0.139, 0.750): 4 O at 1.61–1.70 Å
   Co (0.000, 0.500, 0.000): 6 O at 2.06 Å
   O (0.000, 0.253, 0.539): 1 Cr at 1.61 Å, 1 Co at 2.06 Å
   O (0.255, 0.977, 0.250): 1 Cr at 1.70 Å, 2 Co at 2.06 Å


# Polymorphs of CoCu2GeSe4 (±1.2 kcal/mol)

a) Pmn2_1, 170.4 Å³ per formula unit, relative energy 2.3 kcal/mol; a = 7.782 Å, b = 6.784 Å, c = 6.455 Å
   Co (0.500, 0.343, 0.501): 4 Se at 2.40–2.44 Å
   Cu (0.248, 0.825, 0.514): 4 Se at 2.39–2.43 Å
   Ge (0.500, 0.668, 0.004): 4 Se at 2.36–2.38 Å
   Se (0.500, 0.341, 0.878): 1 Ge at 2.36 Å, 2 Cu at 2.40 Å, 1 Co at 2.43 Å
   Se (0.252, 0.839, 0.884): 1 Ge at 2.38 Å, 2 Cu at 2.39–2.43 Å, 1 Co at 2.44 Å
   Se (0.500, 0.674, 0.373): 1 Ge at 2.38 Å, 2 Cu at 2.39 Å, 1 Co at 2.40 Å
b) I-4, 169.9 Å³ per formula unit, relative energy 0.0 kcal/mol; a = 5.553 Å, c = 11.024 Å
   Co (0.500, 0.500, 0.000): 4 Se at 2.40 Å
   Cu (0.500, 0.500, 0.500): 4 Se at 2.39 Å
   Cu (0.500, 0.000, 0.250): 4 Se at 2.42 Å
   Ge (0.000, 0.500, 0.250): 4 Se at 2.38 Å
   Se (0.754, 0.253, 0.125): 1 Ge at 2.38 Å, 2 Cu at 2.39–2.42 Å, 1 Co at 2.40 Å


# Polymorphs of CoCu2O3 (±0.9 kcal/mol)

A) I4/mmm, 57.7 Å³ per formula unit, energy above the lowest 9.9 kcal/mol; a = 2.833 Å, c = 14.386 Å
   Co (0.500, 0.500, 0.500): 6 O at 2.00–2.29 Å
   Cu (0.000, 0.000, 0.336): 5 O at 2.00–2.35 Å
   O (0.500, 0.500, 0.341): 4 Cu at 2.00 Å, 1 Co at 2.29 Å
   O (0.500, 0.500, 0.000): 4 Co at 2.00 Å, 2 Cu at 2.35 Å

B) Pmmn, 59.6 Å³ per formula unit, energy above the lowest 0.0 kcal/mol; a = 3.959 Å, b = 9.392 Å, c = 3.208 Å; origin choice 2
   Co (0.250, 0.250, 0.161): 6 O at 2.02–2.26 Å
   Cu (0.750, 0.415, 0.681): 4 O at 1.92–1.99 Å
   O (0.750, 0.907, 0.375): 3 Cu at 1.94–1.99 Å, 2 Co at 2.10–2.26 Å
   O (0.250, 0.750, 0.965): 2 Cu at 1.92 Å, 2 Co at 2.02 Å


# Polymorphs of CoCu2SnSe4 (±1.2 kcal/mol)

A) I-42m, 179.8 Å³ per formula unit, energy above the lowest 0.7 kcal/mol; a = 5.635 Å, c = 11.323 Å
   Co (0.500, 0.500, 0.000): 4 Se at 2.42 Å
   Cu (0.500, 0.000, 0.750): 4 Se at 2.40 Å
   Sn (0.500, 0.500, 0.500): 4 Se at 2.55 Å
   Se (0.760, 0.760, 0.631): 2 Cu at 2.40 Å, 1 Co at 2.42 Å, 1 Sn at 2.55 Å

B) I-4, 179.8 Å³ per formula unit, energy above the lowest 0.0 kcal/mol; a = 5.646 Å, c = 11.284 Å
   Co (0.000, 0.500, 0.250): 4 Se at 2.41 Å
   Cu (0.000, 0.500, 0.750): 4 Se at 2.41 Å
   Cu (0.500, 0.500, 0.500): 4 Se at 2.42 Å
   Sn (0.000, 0.000, 0.500): 4 Se at 2.55 Å
   Se (0.260, 0.740, 0.369): 2 Cu at 2.41 Å, 1 Co at 2.41 Å, 1 Sn at 2.55 Å